Relaxed crystal structures (computed, ±0.03 eV/atom)

### Mn2CrO6
Space group Cmce (No. 64), 36 atoms in the conventional cell
Cell: a = 8.614 Å, b = 4.940 Å, c = 9.016 Å
Mn ×8 at 0.6672 0.5000 0.5000; neighbours 6 O at 1.90 Å
Cr ×4 at 0.0000 0.0000 0.0000; neighbours 6 O at 1.90–1.92 Å
O ×16 at 0.6680 0.3328 0.8945; neighbours 2 Mn at 1.90 Å, 1 Cr at 1.92 Å
O ×8 at 0.5000 0.6658 0.3951; neighbours 1 Cr at 1.90 Å, 2 Mn at 1.91 Å
Volume 95.9 Å³ per formula unit, formation energy -1.780 eV/atom

---

### Mn6Cr9O20
Space group C2 (No. 5), 140 atoms in the conventional cell
Cell: a = 10.302 Å, b = 5.960 Å, c = 24.572 Å, β = 97.65 °
Mn ×4 at 0.2226 0.0118 0.1755; neighbours 4 O at 1.99–2.04 Å
Mn ×4 at 0.9007 0.0019 0.2001; neighbours 6 O at 1.95–2.16 Å
Mn ×4 at 0.1740 0.0122 0.0252; neighbours 4 O at 2.02 Å
Mn ×4 at 0.4213 0.9918 0.7753; neighbours 4 O at 1.99–2.04 Å
Mn ×4 at 0.3727 0.9913 0.6250; neighbours 4 O at 2.02 Å
Mn ×4 at 0.0242 0.9928 0.5748; neighbours 4 O at 2.03 Å
Cr ×4 at 0.4465 0.7640 0.0996; neighbours 6 O at 1.97–2.01 Å
Cr ×4 at 0.4479 0.2623 0.0997; neighbours 6 O at 1.99–2.01 Å
Cr ×4 at 0.6978 0.0151 0.0997; neighbours 6 O at 1.97–2.01 Å
Cr ×2 at 0.5000 0.0115 0.0000; neighbours 6 O at 1.99 Å
Cr ×4 at 0.6466 0.7414 0.6995; neighbours 6 O at 1.99–2.01 Å
Cr ×4 at 0.6985 0.9924 0.5997; neighbours 6 O at 1.99 Å
Cr ×4 at 0.8964 0.9885 0.6994; neighbours 6 O at 1.97–2.01 Å
Cr ×2 at 0.5000 0.9927 0.5000; neighbours 6 O at 1.99 Å
Cr ×4 at 0.2501 0.2426 0.5000; neighbours 6 O at 1.99 Å
Cr ×4 at 0.6453 0.2397 0.6994; neighbours 6 O at 1.97–2.01 Å
O ×4 at 0.0270 0.0134 0.1475; neighbours 2 Mn at 1.95–2.04 Å, 2 Cr at 2.01 Å
O ×4 at 0.3012 0.7442 0.1438; neighbours 2 Cr at 1.97 Å, 2 Mn at 1.99–2.16 Å
O ×4 at 0.3059 0.2927 0.1477; neighbours 2 Mn at 1.96–2.04 Å, 2 Cr at 2.00 Å
O ×4 at 0.8517 0.0117 0.0581; neighbours 3 Cr at 1.99 Å, 1 Mn at 2.03 Å
O ×4 at 0.5443 0.0126 0.1415; neighbours 3 Cr at 2.00 Å, 1 Mn at 2.03 Å
O ×4 at 0.5894 0.2343 0.0525; neighbours 3 Cr at 1.99 Å, 1 Mn at 2.03 Å
O ×4 at 0.5906 0.7899 0.0529; neighbours 3 Cr at 2.00 Å, 1 Mn at 2.02 Å
O ×4 at 0.3685 0.0137 0.0525; neighbours 3 Cr at 1.99 Å, 1 Mn at 2.03 Å
O ×4 at 0.4999 0.2595 0.7435; neighbours 2 Cr at 1.97 Å, 2 Mn at 1.99–2.16 Å
O ×4 at 0.7430 0.9911 0.7412; neighbours 3 Cr at 2.00 Å, 1 Mn at 2.03 Å
O ×4 at 0.5672 0.9900 0.6522; neighbours 3 Cr at 1.99 Å, 1 Mn at 2.03 Å
O ×4 at 0.2880 0.2695 0.6521; neighbours 3 Cr at 1.99 Å, 1 Mn at 2.03 Å
O ×4 at 0.5045 0.7110 0.7473; neighbours 2 Mn at 1.96–2.04 Å, 2 Cr at 2.00 Å
O ×4 at 0.2257 0.9903 0.7472; neighbours 2 Mn at 1.96–2.04 Å, 2 Cr at 2.01 Å
O ×4 at 0.0504 0.9920 0.6579; neighbours 3 Cr at 1.99 Å, 1 Mn at 2.03 Å
O ×4 at 0.6537 0.9927 0.4584; neighbours 3 Cr at 1.99 Å, 1 Mn at 2.03 Å
O ×4 at 0.6076 0.7707 0.5470; neighbours 3 Cr at 1.99 Å, 1 Mn at 2.03 Å
O ×4 at 0.3926 0.2146 0.4529; neighbours 3 Cr at 1.99 Å, 1 Mn at 2.03 Å
O ×4 at 0.2892 0.7136 0.6526; neighbours 3 Cr at 1.99 Å, 1 Mn at 2.02 Å
O ×4 at 0.1702 0.9926 0.4530; neighbours 3 Cr at 1.99 Å, 1 Mn at 2.03 Å
Volume 373.8 Å³ per formula unit, formation energy -2.314 eV/atom

---

### Mn3Cr2O8
Space group R-3m (No. 166), 39 atoms in the conventional cell
Cell: a = 6.115 Å, c = 13.839 Å
Mn ×9 at 0.3333 0.1667 0.1667; neighbours 6 O at 2.09–2.17 Å
Cr ×6 at 0.6667 0.3333 0.9562; neighbours 4 O at 1.71–1.80 Å
O ×6 at 0.6667 0.3333 0.5806; neighbours 1 Cr at 1.80 Å, 3 Mn at 2.09 Å
O ×18 at 0.3047 0.1523 0.4170; neighbours 1 Cr at 1.71 Å, 2 Mn at 2.17 Å
Volume 149.4 Å³ per formula unit, formation energy -1.910 eV/atom

---

### Mn2CrO4
Space group P-1 (No. 2), 28 atoms in the conventional cell
Cell: a = 5.911 Å, b = 5.944 Å, c = 10.334 Å, α = 75.35 °, β = 74.11 °, γ = 61.23 °
Mn ×2 at 0.5647 0.5647 0.8098; neighbours 4 O at 2.01–2.06 Å
Mn ×2 at 0.2358 0.2640 0.7501; neighbours 6 O at 1.91–2.20 Å
Mn ×2 at 0.9246 0.9462 0.6896; neighbours 4 O at 2.00–2.05 Å
Mn ×1 at 0.5000 0.0000 0.5000; neighbours 6 O at 1.95–2.19 Å
Mn ×1 at 0.5000 0.0000 0.0000; neighbours 6 O at 1.92–2.19 Å
Cr ×1 at 0.5000 0.5000 0.5000; neighbours 6 O at 1.97–2.01 Å
Cr ×1 at 0.0000 0.5000 0.5000; neighbours 6 O at 1.97–2.01 Å
Cr ×1 at 0.0000 0.5000 0.0000; neighbours 6 O at 1.98–2.00 Å
Cr ×1 at 0.0000 0.0000 0.0000; neighbours 6 O at 1.98–2.01 Å
O ×2 at 0.5759 0.1562 0.6196; neighbours 3 Mn at 1.97–2.05 Å, 1 Cr at 2.01 Å
O ×2 at 0.1145 0.1703 0.6284; neighbours 3 Mn at 1.91–2.19 Å, 1 Cr at 1.99 Å
O ×2 at 0.8586 0.3819 0.3930; neighbours 2 Cr at 1.97 Å, 2 Mn at 2.00–2.16 Å
O ×2 at 0.3712 0.3495 0.3985; neighbours 2 Mn at 1.95–2.06 Å, 2 Cr at 2.01 Å
O ×2 at 0.6412 0.1030 0.1092; neighbours 3 Mn at 1.92–2.20 Å, 1 Cr at 1.98 Å
O ×2 at 0.1378 0.1395 0.1022; neighbours 2 Mn at 1.97–2.05 Å, 2 Cr at 2.00 Å
O ×2 at 0.9073 0.3469 0.8838; neighbours 2 Mn at 1.97–2.05 Å, 2 Cr at 1.99 Å
O ×2 at 0.3399 0.3757 0.8722; neighbours 3 Mn at 1.91–2.19 Å, 1 Cr at 1.98 Å
Volume 75.7 Å³ per formula unit, formation energy -2.209 eV/atom

---

### Mn5Cr2O12
Space group P1 (No. 1), 19 atoms in the conventional cell
Cell: a = 4.934 Å, b = 5.014 Å, c = 9.692 Å, α = 82.09 °, β = 76.05 °, γ = 61.49 °
Mn ×1 at 0.3135 0.3624 0.4993; neighbours 6 O at 1.87–2.17 Å, 1 Mn at 2.81 Å
Mn ×1 at 0.5321 0.9502 0.2300; neighbours 6 O at 1.85–2.70 Å, 1 Mn at 2.80 Å
Mn ×1 at 0.5158 0.9559 0.7709; neighbours 6 O at 1.87–2.49 Å
Mn ×1 at 0.6548 0.6772 0.5034; neighbours 6 O at 1.88–1.92 Å, 1 Mn at 2.81 Å
Mn ×1 at 0.3414 0.3412 0.9976; neighbours 6 O at 1.87–1.93 Å, 1 Mn at 2.80 Å
Cr ×1 at 0.0091 0.9742 0.9979; neighbours 6 O at 1.78–2.00 Å
Cr ×1 at 0.9816 0.0218 0.5006; neighbours 6 O at 1.94–2.01 Å
O ×1 at 0.6115 0.2562 0.1242; neighbours 2 Mn at 1.87–1.89 Å, 1 Cr at 2.00 Å
O ×1 at 0.1489 0.2551 0.8745; neighbours 2 Mn at 1.87–1.90 Å, 1 Cr at 1.99 Å
O ×1 at 0.2928 0.9997 0.6090; neighbours 3 Mn at 1.92–2.06 Å, 1 Cr at 2.01 Å
O ×1 at 0.7095 0.9874 0.3870; neighbours 3 Mn at 1.88–2.14 Å, 1 Cr at 2.01 Å
O ×1 at 0.9802 0.6678 0.1046; neighbours 1 Cr at 1.78 Å, 2 Mn at 1.93–2.13 Å
O ×1 at 0.3733 0.6681 0.8904; neighbours 2 Mn at 1.87–2.01 Å, 1 Cr at 1.89 Å
O ×1 at 0.5967 0.3460 0.6024; neighbours 3 Mn at 1.87–2.49 Å, 1 Cr at 1.95 Å
O ×1 at 0.0297 0.3650 0.4010; neighbours 3 Mn at 1.87–2.70 Å, 1 Cr at 1.94 Å
O ×1 at 0.2523 0.0418 0.1123; neighbours 2 Mn at 1.85–1.90 Å, 1 Cr at 1.98 Å
O ×1 at 0.7198 0.0528 0.8856; neighbours 1 Cr at 1.86 Å, 2 Mn at 1.91 Å
O ×1 at 0.8881 0.7114 0.6208; neighbours 3 Mn at 1.88–2.17 Å, 1 Cr at 1.98 Å
O ×1 at 0.3774 0.7086 0.3885; neighbours 3 Mn at 1.90–2.05 Å, 1 Cr at 1.99 Å
Volume 204.4 Å³ per formula unit, formation energy -1.903 eV/atom

---

### Mn2CrO4
Space group C2/c (No. 15), 28 atoms in the conventional cell
Cell: a = 8.280 Å, b = 8.340 Å, c = 5.985 Å, β = 132.81 °
Mn ×4 at 0.2500 0.2500 0.5000; neighbours 6 O at 1.91–2.20 Å
Mn ×4 at 0.5000 0.3801 0.2500; neighbours 4 O at 2.01–2.05 Å
Cr ×4 at 0.5000 0.0000 0.0000; neighbours 6 O at 1.98–2.01 Å
O ×8 at 0.4816 0.2367 0.5021; neighbours 3 Mn at 1.91–2.20 Å, 1 Cr at 1.98 Å
O ×8 at 0.2807 0.0153 0.5434; neighbours 2 Mn at 1.97–2.05 Å, 2 Cr at 2.01 Å
Volume 75.8 Å³ per formula unit, formation energy -2.213 eV/atom

---

Mn3CrO8
Space group R-3m (No. 166), 36 atoms in the conventional cell
Cell: a = 5.725 Å, c = 13.293 Å
Mn ×9 at 0.8333 0.1667 0.6667; neighbours 6 O at 1.90 Å
Cr ×3 at 0.6667 0.3333 0.3333; neighbours 6 O at 1.91 Å
O ×6 at 0.0000 0.0000 0.7381; neighbours 3 Mn at 1.91 Å
O ×18 at 0.8342 0.1658 0.4046; neighbours 2 Mn at 1.90 Å, 1 Cr at 1.91 Å
Volume 125.8 Å³ per formula unit, formation energy -1.780 eV/atom
Same arrangement of atoms: NiMn3O8, CoMn3O8, Co3FeO8, Co3TeO8

MnCr3P6O24
Space group P1 (No. 1), 34 atoms in the conventional cell
Cell: a = 8.083 Å, b = 8.094 Å, c = 8.430 Å, α = 118.03 °, β = 90.50 °, γ = 119.66 °
Mn ×1 at 0.1477 0.2932 0.4379; neighbours 6 O at 1.85–1.91 Å
Cr ×1 at 0.8577 0.7147 0.5690; neighbours 6 O at 1.83–1.92 Å
Cr ×1 at 0.6361 0.2725 0.9167; neighbours 6 O at 1.78–1.90 Å
Cr ×1 at 0.3578 0.7242 0.0865; neighbours 6 O at 1.73–1.88 Å
P ×1 at 0.5271 0.4994 0.7501; neighbours 4 O at 1.51–1.55 Å
P ×1 at 0.2538 0.7804 0.7432; neighbours 4 O at 1.52–1.54 Å
P ×1 at 0.9666 0.2200 0.7482; neighbours 4 O at 1.52–1.54 Å
P ×1 at 0.0277 0.7840 0.2547; neighbours 4 O at 1.50–1.60 Å
P ×1 at 0.7515 0.2199 0.2591; neighbours 4 O at 1.51–1.59 Å
P ×1 at 0.4675 0.4979 0.2499; neighbours 4 O at 1.52–1.55 Å
O ×1 at 0.4889 0.3666 0.0592; neighbours 1 P at 1.52 Å, 1 Cr at 1.87 Å
O ×1 at 0.8781 0.5673 0.0702; neighbours 1 P at 1.50 Å, 1 Cr at 1.90 Å
O ×1 at 0.6799 0.6750 0.7165; neighbours 1 P at 1.51 Å, 1 Cr at 1.91 Å
O ×1 at 0.6858 0.1948 0.0670; neighbours 1 P at 1.59 Å, 1 Cr at 1.78 Å
O ×1 at 0.6108 0.3751 0.7758; neighbours 1 P at 1.55 Å, 1 Cr at 1.80 Å
O ×1 at 0.3280 0.3065 0.5912; neighbours 1 P at 1.53 Å, 1 Mn at 1.87 Å
O ×1 at 0.0364 0.7134 0.7047; neighbours 1 P at 1.54 Å, 1 Cr at 1.84 Å
O ×1 at 0.3927 0.0020 0.7556; neighbours 1 P at 1.52 Å, 1 Cr at 1.84 Å
O ×1 at 0.7548 0.1526 0.7599; neighbours 1 P at 1.54 Å, 1 Cr at 1.83 Å
O ×1 at 0.0346 0.7581 0.4201; neighbours 1 P at 1.51 Å, 1 Cr at 1.92 Å
O ×1 at 0.0139 0.9739 0.2809; neighbours 1 P at 1.51 Å, 1 Mn at 1.90 Å
O ×1 at 0.7230 0.3913 0.4122; neighbours 1 P at 1.51 Å, 1 Cr at 1.92 Å
O ×1 at 0.2797 0.6055 0.5859; neighbours 1 P at 1.53 Å, 1 Mn at 1.85 Å
O ×1 at 0.9879 0.0315 0.7167; neighbours 1 P at 1.52 Å, 1 Cr at 1.88 Å
O ×1 at 0.9791 0.2575 0.5856; neighbours 1 P at 1.53 Å, 1 Mn at 1.86 Å
O ×1 at 0.2395 0.8369 0.2256; neighbours 1 P at 1.60 Å, 1 Cr at 1.73 Å
O ×1 at 0.6086 0.9929 0.2360; neighbours 1 P at 1.52 Å, 1 Cr at 1.86 Å
O ×1 at 0.9633 0.2794 0.2817; neighbours 1 P at 1.51 Å, 1 Mn at 1.91 Å
O ×1 at 0.6778 0.6784 0.4009; neighbours 1 P at 1.55 Å, 1 Cr at 1.83 Å
O ×1 at 0.3922 0.6332 0.2411; neighbours 1 P at 1.52 Å, 1 Cr at 1.85 Å
O ×1 at 0.3171 0.8188 0.9337; neighbours 1 P at 1.52 Å, 1 Cr at 1.88 Å
O ×1 at 0.3216 0.3258 0.2920; neighbours 1 P at 1.52 Å, 1 Mn at 1.88 Å
O ×1 at 0.1216 0.4362 0.9362; neighbours 1 P at 1.53 Å, 1 Cr at 1.86 Å
O ×1 at 0.4912 0.6212 0.9358; neighbours 1 P at 1.53 Å, 1 Cr at 1.84 Å
Volume 401.5 Å³ per formula unit, formation energy -2.098 eV/atom